# Polymorphs of SrAl2O4 (computed, from a machine-learned potential, ±1.1 kcal/mol)

A) P6_122, 94.7 Å³ per formula unit, relative energy 1.8 kcal/mol; a = 5.115 Å, c = 25.080 Å
   Sr: 8 O at 2.51–3.13 Å
   Al: 4 O at 1.75 Å
   O: 2 Al at 1.75 Å, 2 Sr at 2.51–3.13 Å

B) P2_1, 94.8 Å³ per formula unit, relative energy 0.0 kcal/mol; a = 5.147 Å, b = 8.780 Å, c = 8.403 Å, β = 93.5 °
   Sr: 7 to 8 O at 2.50–3.22 Å
   Al: 4 O at 1.74–1.77 Å
   O: 2 Al at 1.74–1.77 Å, 1 to 2 Sr at 2.50–3.22 Å

C) C2, 95.4 Å³ per formula unit, relative energy 2.5 kcal/mol; a = 8.942 Å, b = 5.051 Å, c = 8.463 Å, β = 93.6 °
   Sr: 7 O at 2.49–2.94 Å
   Al: 4 O at 1.74–1.76 Å
   O: 2 Al at 1.74–1.76 Å, 1 to 2 Sr at 2.49–2.94 Å

D) P6_3, 95.0 Å³ per formula unit, relative energy 1.1 kcal/mol; a = 8.874 Å, c = 8.361 Å
   Sr: 6 to 9 O at 2.44–2.93 Å
   Al: 4 O at 1.74–1.76 Å
   O: 2 Al at 1.74–1.76 Å, 1 to 2 Sr at 2.44–2.93 Å

---

# Crystal structures (±0.05 eV per atom)

BaSrCoCu2S2O2
Space group I4mm (No. 107), 18 atoms in the conventional cell
Cell: a = 4.022 Å, c = 18.058 Å
Ba ×2 at 0.0000 0.0000 0.4062
Sr ×2 at 0.5000 0.5000 0.0940
Co ×2 at 0.0000 0.0000 0.0147
Cu ×4 at 0.5000 0.0000 0.2440
S ×2 at 0.5000 0.5000 0.3172
S ×2 at 0.0000 0.0000 0.1669
O ×4 at 0.0000 0.5000 0.0065
Volume 146.0 Å³ per formula unit, formation energy -14.77 eV per formula unit

TbH18Br3O18
Space group P6_3mc (No. 186), 80 atoms in the conventional cell
Cell: a = 11.731 Å, c = 6.569 Å
Tb ×2 at 0.6667 0.3333 0.2459
H ×12 at 0.7465 0.6277 0.2612
H ×12 at 0.4983 0.1292 0.5683
H ×12 at 0.5033 0.8733 0.4337
Br ×6 at 0.8698 0.7397 0.7567
O ×12 at 0.9315 0.6387 0.7518
O ×6 at 0.5794 0.1588 0.4918
O ×6 at 0.4213 0.8427 0.5075
O ×6 at 0.7876 0.5752 0.2326
O ×6 at 0.9047 0.8094 0.5336
Volume 391.4 Å³ per formula unit, formation energy -39.18 eV per formula unit

Er3FeSi3
Space group C2/m (No. 12), 28 atoms in the conventional cell
Cell: a = 10.333 Å, b = 4.108 Å, c = 13.322 Å, β = 110.93 °
Er ×4 at 0.7534 0.5000 0.2704
Er ×4 at 0.4762 0.0000 0.1209
Er ×4 at 0.6031 0.0000 0.4205
Fe ×4 at 0.2461 0.0000 0.9137
Si ×4 at 0.3597 0.5000 0.9565
Si ×4 at 0.8875 0.0000 0.4243
Si ×4 at 0.4497 0.5000 0.2602
Volume 132.0 Å³ per formula unit, formation energy -5.54 eV per formula unit

CoBi2SO7
Space group Pbca (No. 61), 88 atoms in the conventional cell
Cell: a = 5.397 Å, b = 14.186 Å, c = 15.678 Å
Co ×8 at 0.2225 0.5168 0.3258
Bi ×8 at 0.2198 0.3802 0.1567
Bi ×8 at 0.2527 0.5846 0.0189
S ×8 at 0.3013 0.7067 0.3894
O ×8 at 0.9787 0.4813 0.0832
O ×8 at 0.4654 0.4701 0.0791
O ×8 at 0.4698 0.4525 0.2490
O ×8 at 0.2494 0.8068 0.3701
O ×8 at 0.3131 0.6924 0.4827
O ×8 at 0.0964 0.6477 0.3542
O ×8 at 0.5355 0.6783 0.3495
Volume 150.0 Å³ per formula unit, formation energy -15.76 eV per formula unit

RbAgO
Space group P4/mmm (No. 123), 3 atoms in the conventional cell
Cell: a = 4.123 Å, c = 4.022 Å
Rb ×1 at 0.5000 0.5000 0.0000
Ag ×1 at 0.0000 0.0000 0.5000
O ×1 at 0.0000 0.0000 0.0000
Volume 68.4 Å³ per formula unit, formation energy -2.28 eV per formula unit

LiNb2P2O10
Space group Cm (No. 8), 30 atoms in the conventional cell
Cell: a = 9.439 Å, b = 9.078 Å, c = 4.042 Å, β = 92.53 °
Li ×2 at 0.9827 0.0000 0.9643
Nb ×2 at 0.7385 0.0000 0.2385
Nb ×2 at 0.2658 0.0000 0.7659
P ×4 at 0.5007 0.7463 0.5000
O ×4 at 0.4033 0.8423 0.7140
O ×4 at 0.5969 0.6468 0.7257
O ×2 at 0.2557 0.0000 0.2019
O ×2 at 0.7605 0.0000 0.7955
O ×4 at 0.5895 0.8443 0.2963
O ×4 at 0.4080 0.3518 0.2809
Volume 173.0 Å³ per formula unit, formation energy -39.32 eV per formula unit

K3HP2O6F2
Space group Cc (No. 9), 56 atoms in the conventional cell
Cell: a = 7.659 Å, b = 11.568 Å, c = 9.429 Å, β = 113.14 °
K ×4 at 0.9976 0.1349 0.7408
K ×4 at 0.0942 0.3678 0.4378
K ×4 at 0.9015 0.3721 0.0602
P ×4 at 0.2943 0.3805 0.8185
P ×4 at 0.7133 0.3798 0.6803
H ×4 at 0.9999 0.9829 0.5053
O ×4 at 0.0117 0.1007 0.0503
O ×4 at 0.2212 0.2313 0.2609
O ×4 at 0.9889 0.0984 0.4463
O ×4 at 0.7793 0.2300 0.2319
O ×4 at 0.2090 0.5137 0.2251
O ×4 at 0.7899 0.5132 0.2705
F ×4 at 0.1652 0.3576 0.9166
F ×4 at 0.8339 0.3604 0.5776
Volume 192.0 Å³ per formula unit, formation energy -35.50 eV per formula unit

Tm3Ni8Al
Space group P6_3/mmc (No. 194), 24 atoms in the conventional cell
Cell: a = 5.002 Å, c = 15.876 Å
Tm ×4 at 0.6667 0.3333 0.4589
Tm ×2 at 0.6667 0.3333 0.2500
Al ×2 at 0.6667 0.3333 0.7500
Ni ×12 at 0.8342 0.6683 0.8739
Ni ×2 at 0.0000 0.0000 0.7500
Ni ×2 at 0.0000 0.0000 0.0000
Volume 172.0 Å³ per formula unit, formation energy -5.77 eV per formula unit

---

# Polymorphs of BaSr2N2 (±7 meV/atom)

1) P-3m1, 113.2 Å³ per formula unit, energy above the lowest 0 meV/atom; a = 4.257 Å, c = 7.210 Å
   Ba (0.000, 0.000, 0.000): 6 N at 3.07 Å
   Sr (0.667, 0.333, 0.650): 4 N at 2.55–2.84 Å
   N (0.667, 0.333, 0.256): 4 Sr at 2.55–2.84 Å, 3 Ba at 3.07 Å

2) Cmcm, 115.8 Å³ per formula unit, energy above the lowest 20 meV/atom; a = 4.690 Å, b = 6.621 Å, c = 14.912 Å
   Ba (0.000, 0.080, 0.750): 6 N at 2.62–3.52 Å
   Sr (0.000, 0.302, 0.428): 4 N at 2.51–2.77 Å
   N (0.000, 0.330, 0.887): 4 Sr at 2.51–2.77 Å, 3 Ba at 2.62–3.52 Å

---

# Crystal structures (±1.2 kcal/mol per atom)

BaSr3Mn4O12
Space group P-6m2 (No. 187), 20 atoms in the conventional cell
Cell: a = 5.475 Å, c = 9.097 Å
Ba ×1 at 0.3333 0.6667 0.5000; neighbours 12 O at 2.74–2.81 Å
Sr ×1 at 0.0000 0.0000 0.0000; neighbours 12 O at 2.73 Å
Sr ×2 at 0.6667 0.3333 0.7597; neighbours 12 O at 2.74–2.93 Å
Mn ×2 at 0.3333 0.6667 0.1362; neighbours 6 O at 1.88–1.90 Å, 1 Mn at 2.48 Å
Mn ×2 at 0.0000 0.0000 0.3627; neighbours 6 O at 1.89 Å, 1 Mn at 2.50 Å
O ×3 at 0.3016 0.1508 0.5000; neighbours 2 Mn at 1.90 Å, 2 Ba at 2.74 Å, 2 Sr at 2.93 Å
O ×3 at 0.0285 0.5143 0.0000; neighbours 2 Mn at 1.90 Å, 4 Sr at 2.74–2.78 Å
O ×6 at 0.6700 0.8350 0.7543; neighbours 2 Mn at 1.88 Å, 3 Sr at 2.73 Å, 1 Ba at 2.81 Å
Volume 236.2 Å³ per formula unit, formation energy -1174 kcal/mol

H51B40F3
Space group P1 (No. 1), 94 atoms in the conventional cell
Cell: a = 7.800 Å, b = 9.429 Å, c = 11.727 Å, α = 101.08 °, β = 96.84 °, γ = 105.46 °
B: neighbours 0 to 3 H at 1.18–1.38 Å, 1 to 6 B at 1.57–2.01 Å, 0 to 1 F at 1.34–1.36 Å
H: neighbours 0 to 2 B at 1.18–1.38 Å, 0 to 1 H at 0.74 Å
F: neighbours 1 B at 1.34–1.36 Å
Volume 802.4 Å³ per formula unit, formation energy 96 kcal/mol

SmPd2Bi
Space group Fm-3m (No. 225), 16 atoms in the conventional cell
Cell: a = 6.866 Å
Sm ×4 at 0.0000 0.0000 0.0000; neighbours 8 Pd at 2.97 Å, 6 Bi at 3.43 Å, 12 Sm at 4.86 Å
Bi ×4 at 0.0000 0.5000 0.0000; neighbours 8 Pd at 2.97 Å, 6 Sm at 3.43 Å
Pd ×8 at 0.2500 0.7500 0.2500; neighbours 4 Sm at 2.97 Å, 4 Bi at 2.97 Å, 6 Pd at 3.43 Å
Volume 80.9 Å³ per formula unit, formation energy -76 kcal/mol
Same arrangement of atoms: TmRh2Tl, GdDyRh2, LuHfRu2, PaFe2Ga

Mg14ZnBi
Space group Amm2 (No. 38), 32 atoms in the conventional cell
Cell: a = 10.241 Å, b = 6.461 Å, c = 10.902 Å
Mg ×2 at 0.0000 0.5000 0.6647; neighbours 12 Mg at 3.16–3.23 Å
Mg ×2 at 0.0000 0.0000 0.6636; neighbours 12 Mg at 3.14–3.23 Å
Mg ×4 at 0.5000 0.2495 0.9136; neighbours 2 Zn at 3.09–3.25 Å, 8 Mg at 3.11–3.24 Å, 2 Bi at 3.15–3.19 Å
Mg ×4 at 0.0000 0.2518 0.9157; neighbours 12 Mg at 3.12–3.25 Å
Mg ×8 at 0.2546 0.2420 0.0843; neighbours 1 Zn at 3.11 Å, 10 Mg at 3.13–3.33 Å, 1 Bi at 3.14 Å
Mg ×4 at 0.2549 0.5000 0.8332; neighbours 1 Zn at 3.06 Å, 11 Mg at 3.11–3.23 Å
Mg ×4 at 0.2458 0.0000 0.8360; neighbours 11 Mg at 3.12–3.23 Å, 1 Bi at 3.20 Å
Zn ×2 at 0.5000 0.5000 0.6727; neighbours 10 Mg at 3.06–3.25 Å, 2 Bi at 3.23 Å
Bi ×2 at 0.5000 0.0000 0.6658; neighbours 10 Mg at 3.14–3.20 Å, 2 Zn at 3.23 Å
Volume 360.7 Å³ per formula unit, formation energy -4 kcal/mol

LiMn2P2O8
Space group P-1 (No. 2), 78 atoms in the conventional cell
Cell: a = 9.032 Å, b = 9.186 Å, c = 11.976 Å, α = 69.46 °, β = 69.09 °, γ = 85.71 °
Li ×2 at 0.1289 0.1232 0.8781; neighbours 4 O at 1.87–2.10 Å
Li ×2 at 0.8453 0.7698 0.6916; neighbours 3 O at 1.97–2.16 Å
Li ×2 at 0.3568 0.3634 0.6325; neighbours 4 O at 1.88–2.01 Å
Mn ×2 at 0.6574 0.9596 0.9059; neighbours 6 O at 1.91–2.39 Å
Mn ×2 at 0.8315 0.5136 0.6016; neighbours 6 O at 1.89–2.37 Å
Mn ×2 at 0.2709 0.5867 0.8465; neighbours 6 O at 1.85–2.15 Å
Mn ×2 at 0.8853 0.3610 0.8769; neighbours 6 O at 2.11–2.32 Å
Mn ×2 at 0.6025 0.1366 0.6282; neighbours 6 O at 2.13–2.31 Å
Mn ×2 at 0.2259 0.9208 0.6490; neighbours 6 O at 2.07–2.31 Å
P ×2 at 0.9285 0.6990 0.9214; neighbours 4 O at 1.51–1.56 Å
P ×2 at 0.5305 0.3287 0.8296; neighbours 4 O at 1.52–1.55 Å
P ×2 at 0.5818 0.7890 0.5813; neighbours 4 O at 1.52–1.56 Å
P ×2 at 0.3343 0.9118 0.8844; neighbours 4 O at 1.52–1.56 Å
P ×2 at 0.1610 0.5863 0.6219; neighbours 4 O at 1.52–1.57 Å
P ×2 at 0.9482 0.1767 0.6820; neighbours 4 O at 1.50–1.57 Å
O ×2 at 0.8669 0.5273 0.9694; neighbours 1 P at 1.55 Å, 2 Mn at 2.03–2.15 Å
O ×2 at 0.4995 0.1706 0.9419; neighbours 1 P at 1.55 Å, 2 Mn at 1.91–2.39 Å
O ×2 at 0.5171 0.9491 0.8199; neighbours 1 P at 1.56 Å, 2 Mn at 1.92–2.23 Å
O ×2 at 0.8263 0.8022 0.8505; neighbours 1 P at 1.53 Å, 1 Li at 1.97 Å, 1 Mn at 2.12 Å
O ×2 at 0.7106 0.6868 0.6253; neighbours 1 P at 1.56 Å, 1 Mn at 1.91 Å, 1 Li at 1.99 Å
O ×2 at 0.2980 0.7364 0.9426; neighbours 1 P at 1.52 Å, 2 Mn at 2.13–2.15 Å
O ×2 at 0.9754 0.5642 0.6823; neighbours 1 P at 1.57 Å, 2 Mn at 2.04–2.32 Å, 1 Li at 2.16 Å
O ×2 at 0.0990 0.7151 0.8197; neighbours 1 P at 1.56 Å, 2 Mn at 1.93–2.24 Å
O ×2 at 0.2553 0.9836 0.9900; neighbours 1 P at 1.55 Å, 1 Mn at 1.91 Å, 1 Li at 2.10 Å
O ×2 at 0.2286 0.5004 0.7263; neighbours 1 P at 1.53 Å, 1 Li at 2.01 Å, 1 Mn at 2.02 Å
O ×2 at 0.0631 0.2585 0.9701; neighbours 1 P at 1.51 Å, 1 Li at 1.87 Å, 1 Mn at 2.24 Å
O ×2 at 0.5043 0.3044 0.7185; neighbours 1 P at 1.52 Å, 1 Li at 1.90 Å, 1 Mn at 2.15 Å
O ×2 at 0.5674 0.7643 0.4666; neighbours 1 P at 1.52 Å, 1 Li at 1.88 Å, 1 Mn at 2.19 Å
O ×2 at 0.7725 0.1093 0.7388; neighbours 1 P at 1.56 Å, 2 Mn at 1.94–2.31 Å
O ×2 at 0.7042 0.3846 0.7905; neighbours 1 P at 1.54 Å, 2 Mn at 2.08–2.19 Å
O ×2 at 0.6367 0.9586 0.5473; neighbours 1 P at 1.54 Å, 2 Mn at 2.13 Å
O ×2 at 0.9948 0.2030 0.7837; neighbours 1 P at 1.52 Å, 1 Li at 1.88 Å, 1 Mn at 2.11 Å
O ×2 at 0.2634 0.9971 0.7830; neighbours 1 P at 1.52 Å, 1 Li at 1.96 Å, 1 Mn at 2.10 Å
O ×2 at 0.2360 0.4978 0.5278; neighbours 1 P at 1.55 Å, 1 Mn at 1.89 Å, 1 Li at 1.99 Å
O ×2 at 0.0472 0.6587 0.4211; neighbours 1 P at 1.57 Å, 2 Mn at 1.90–2.37 Å
O ×2 at 0.4207 0.7553 0.6905; neighbours 1 P at 1.53 Å, 2 Mn at 2.05–2.31 Å
O ×2 at 0.2069 0.7595 0.5552; neighbours 1 P at 1.52 Å, 2 Mn at 2.19 Å
O ×2 at 0.0532 0.0736 0.6175; neighbours 1 P at 1.50 Å, 1 Mn at 2.07 Å
O ×2 at 0.5773 0.5528 0.1241; neighbours 1 P at 1.52 Å, 1 Mn at 1.85 Å
Volume 144.6 Å³ per formula unit, formation energy -742 kcal/mol

Cu3V2H6O11
Space group Cc (No. 9), 88 atoms in the conventional cell
Cell: a = 16.883 Å, b = 5.862 Å, c = 10.622 Å, β = 122.42 °
V ×4 at 0.8730 0.7246 0.3732; neighbours 4 O at 1.65–1.78 Å
V ×4 at 0.6263 0.7248 0.1302; neighbours 4 O at 1.65–1.78 Å
Cu ×4 at 0.9996 0.2498 0.5016; neighbours 6 O at 1.93–2.36 Å
Cu ×4 at 0.9978 0.5064 0.7464; neighbours 5 O at 1.92–2.33 Å
Cu ×4 at 0.0014 0.0065 0.7568; neighbours 5 O at 1.92–2.33 Å
H ×4 at 0.8712 0.2406 0.2230; neighbours 1 O at 0.99 Å
H ×4 at 0.1281 0.7413 0.2802; neighbours 1 O at 0.99 Å
H ×4 at 0.2807 0.1387 0.9235; neighbours 1 O at 0.97 Å
H ×4 at 0.7797 0.1047 0.4360; neighbours 1 O at 0.97 Å
H ×4 at 0.7208 0.3667 0.0759; neighbours 1 O at 0.97 Å
H ×4 at 0.2171 0.3908 0.5710; neighbours 1 O at 0.97 Å
O ×4 at 0.5860 0.4923 0.0159; neighbours 1 V at 1.71 Å, 2 Cu at 1.98–2.33 Å
O ×4 at 0.9130 0.4914 0.4870; neighbours 1 V at 1.71 Å, 2 Cu at 1.98–2.33 Å
O ×4 at 0.0725 0.7565 0.7313; neighbours 1 V at 1.74 Å, 2 Cu at 2.00 Å
O ×4 at 0.9268 0.2566 0.7720; neighbours 1 V at 1.74 Å, 2 Cu at 2.00 Å
O ×4 at 0.9407 0.2455 0.2875; neighbours 1 H at 0.99 Å, 3 Cu at 1.92 Å
O ×4 at 0.0585 0.7456 0.2157; neighbours 1 H at 0.99 Å, 3 Cu at 1.92 Å
O ×4 at 0.1036 0.5430 0.5281; neighbours 1 V at 1.65 Å, 1 Cu at 2.36 Å
O ×4 at 0.3960 0.5438 0.9756; neighbours 1 V at 1.65 Å, 1 Cu at 2.36 Å
O ×4 at 0.7496 0.6921 0.2516; neighbours 2 V at 1.78 Å
O ×4 at 0.2401 0.2627 0.9143; neighbours 2 H at 0.97 Å
O ×4 at 0.2590 0.2646 0.5887; neighbours 2 H at 0.97 Å
Volume 221.8 Å³ per formula unit, formation energy -732 kcal/mol